## Sr2LCO3F5 in P2_1/c (No. 14): L = V, Cr, Mn, Fe and Co (calculated, from a machine-learned potential, ±0.03 eV per atom)

compound    a (Å)  b (Å)  c (Å)   β (°)  L–F distance (Å)  formation energy from the elements (eV per formula unit)
Sr2VCO3F5   5.510  8.733  13.647  105.1  1.89              -38.56
Sr2CrCO3F5  5.495  8.734  13.572  105.7  1.88              -37.98
Sr2MnCO3F5  5.515  8.801  13.632  106.7  1.86              -36.84
Sr2FeCO3F5  5.513  8.730  13.646  105.5  1.90              -36.26
Sr2CoCO3F5  5.449  8.646  13.349  105.5  1.82              -34.46

---

## Sr2QNbO6 in Fm-3m (No. 225): Q = La, Sm, Gd, Dy and Lu (±0.03 eV/atom)

{"compound": "Sr2LaNbO6", "a (Å)": "8.572", "Q–O distance (Å)": "2.31", "energy of formation (eV/atom)": "-3.171"}
{"compound": "Sr2SmNbO6", "a (Å)": "8.410", "Q–O distance (Å)": "2.24", "energy of formation (eV/atom)": "-3.269"}
{"compound": "Sr2GdNbO6", "a (Å)": "8.372", "Q–O distance (Å)": "2.22", "energy of formation (eV/atom)": "-3.297"}
{"compound": "Sr2DyNbO6", "a (Å)": "8.322", "Q–O distance (Å)": "2.19", "energy of formation (eV/atom)": "-3.349"}
{"compound": "Sr2LuNbO6", "a (Å)": "8.230", "Q–O distance (Å)": "2.15", "energy of formation (eV/atom)": "-3.401"}

---

## Sr2AuA in Fm-3m (No. 225): A = P, As and Bi (±0.05 eV/atom)

{"compound": "Sr2AuP", "a (Å)": "7.452", "volume per formula unit (Å³)": "103.4", "energy of formation (eV/atom)": "-0.930"}
{"compound": "Sr2AuAs", "a (Å)": "7.548", "volume per formula unit (Å³)": "107.5", "energy of formation (eV/atom)": "-0.999"}
{"compound": "Sr2AuBi", "a (Å)": "7.879", "volume per formula unit (Å³)": "122.3", "energy of formation (eV/atom)": "-0.892"}

---

## Sr2XBiO6 in Pn-3 (No. 201): X = La, Pr, Nd, Sm, Eu, Gd, Tb and Dy (±0.7 kcal/mol per atom)

- Sr2LaBiO6: a 8.603 Å, formation energy -595 kcal/mol
- Sr2PrBiO6: a 8.538 Å, formation energy -600 kcal/mol
- Sr2NdBiO6: a 8.516 Å, formation energy -603 kcal/mol
- Sr2SmBiO6: a 8.473 Å, formation energy -607 kcal/mol
- Sr2EuBiO6: a 8.458 Å, formation energy -587 kcal/mol
- Sr2GdBiO6: a 8.441 Å, formation energy -611 kcal/mol
- Sr2TbBiO6: a 8.420 Å, formation energy -615 kcal/mol
- Sr2DyBiO6: a 8.399 Å, formation energy -619 kcal/mol

---

## Sr2QNbO6 in Fm-3m (No. 225): Q = Ce, Pr, Nd, Eu and Tb (±0.03 eV per atom)

| compound | a (Å) | volume per formula unit (Å³) | Q–O distance (Å) | formation energy from the elements (eV per formula unit) |
| --- | --- | --- | --- | --- |
| Sr2CeNbO6 | 8.510 | 154.1 | 2.28 | -32.13 |
| Sr2PrNbO6 | 8.487 | 152.9 | 2.27 | -32.17 |
| Sr2NdNbO6 | 8.461 | 151.4 | 2.26 | -32.37 |
| Sr2EuNbO6 | 8.392 | 147.8 | 2.23 | -31.88 |
| Sr2TbNbO6 | 8.346 | 145.4 | 2.20 | -33.23 |

---

## Sr2GSbO6 in Fm-3m (No. 225): G = Pr, Nd, Sm, Gd, Tb and Dy (±3 kJ/mol per atom)

| compound | a (Å) | volume per formula unit (Å³) | G–O distance (Å) | energy of formation (kJ/mol) |
| --- | --- | --- | --- | --- |
| Sr2PrSbO6 | 8.449 | 150.8 | 2.26 | -2765 |
| Sr2NdSbO6 | 8.422 | 149.4 | 2.25 | -2782 |
| Sr2SmSbO6 | 8.372 | 146.7 | 2.23 | -2809 |
| Sr2GdSbO6 | 8.332 | 144.6 | 2.21 | -2832 |
| Sr2TbSbO6 | 8.308 | 143.4 | 2.20 | -2855 |
| Sr2DySbO6 | 8.284 | 142.1 | 2.18 | -2877 |